## Solid-state reactions, energies at 0 K (calculated)

GaBr3 + NdN → GaN + NdBr3   -71 ± 5 kcal/mol
4 Na3N + 3 HfTe2 → 6 Na2Te + Hf3N4   -616 ± 20 kcal/mol
2 RbBr + Cs2Se → Rb2Se + 2 CsBr   -3 ± 5 kcal/mol
6 MgS + Zr3N4 → 2 Mg3N2 + 3 ZrS2   184 ± 15 kcal/mol
3 CdS + 2 NdI3 → 3 CdI2 + Nd2S3   -32 ± 7 kcal/mol
4 AgI + HfBr4 → 4 AgBr + HfI4   21 ± 2 kcal/mol
2 Zn3N2 + 3 HfBr4 → 6 ZnBr2 + Hf3N4   -225 ± 20 kcal/mol
2 NaI + Rb2S → Na2S + 2 RbI   -26 ± 4 kcal/mol

---

## Lowest-energy products of mixtures of solids, 0 K

GaBr3 + AuBr3: no products of lower energy found
ReO2 + SiO2: no products of lower energy found
Sm2S3 + Tb2S3: no products of lower energy found
4 CuSe + 2 Gd2Se3 = CuSe2 + GdSe2 + 3 CuGdSe2   −6 ± 12 kcal/mol
PrBr3 + Cd: no products of lower energy found
Np2Se5 + 5 Sr = 2 Np + 5 SrSe   −322 ± 11 kcal/mol
PmBr3 + Cu: no products of lower energy found
BeCl2 + Re: no products of lower energy found
3 HgO + W = 3 Hg + WO3   −139 ± 3 kcal/mol
TaCl5 + Rh: no products of lower energy found

---

GaBr3 + FeBr3: no products of lower energy found

3 Pm2S3 + As2S3 = 2 As + 6 PmS2
Formation energies (eV): Pm2S3 -11.80; As2S3 -0.91; As 0.00; PmS2 -6.27.
ΔE = 2×(0.00) + 6×(-6.27) − 3×(-11.80) − 1×(-0.91) = -1.31 ± 0.7 eV

SiTe2 + Pt = Te + PtSiTe
Formation energies (eV): SiTe2 0.077; Pt 0.000; Te 0.000; PtSiTe -1.645.
ΔE = 1×(0.000) + 1×(-1.645) − 1×(0.077) − 1×(0.000) ≈ -1.72 ± 0.15 eV

MoS2 + MgS: no products of lower energy found

InF3 + 3 Li = In + 3 LiF
Formation energies (eV): InF3 -10.994; Li 0.000; In 0.000; LiF -6.424.
ΔE = 1×(0.000) + 3×(-6.424) − 1×(-10.994) − 3×(0.000) ≈ -8.28 ± 0.14 eV

3 AgF + Er = 3 Ag + ErF3
Formation energies (eV): AgF -2.115; Er 0.000; Ag 0.000; ErF3 -17.693.
ΔE = 3×(0.000) + 1×(-17.693) − 3×(-2.115) − 1×(0.000) ≈ -11.35 ± 0.14 eV

4 IrF3 + 3 Ti = 4 Ir + 3 TiF4
Formation energies (eV): IrF3 -5.637; Ti 0.000; Ir 0.000; TiF4 -17.333.
ΔE = 4×(0.000) + 3×(-17.333) − 4×(-5.637) − 3×(0.000) ≈ -29.45 ± 0.4 eV

3 MnF2 + 2 Ti = 3 Mn + 2 TiF3
Formation energies (eV): MnF2 -8.97; Ti 0.00; Mn 0.00; TiF3 -14.37.
ΔE = 3×(0.00) + 2×(-14.37) − 3×(-8.97) − 2×(0.00) = -1.83 ± 0.2 eV

---

3 GeBr4 + 4 La -> 3 Ge + 4 LaBr3   -2504 ± 40 kJ/mol
KCl + AsCl3: no products of lower energy found
ZrTe2 + Ag2Te: no products of lower energy found
Ac2S3 + SiS2: no products of lower energy found
SnI2 + GaI3: no products of lower energy found
3 MnI2 + 2 Tb -> 3 Mn + 2 TbI3   -378 ± 20 kJ/mol
CaCl2 + W: no products of lower energy found
FeBr3 + LiBr: no products of lower energy found
TbI3 + Ir: no products of lower energy found
4 PbS2 + 5 P2S5 -> 3 P2S7 + 4 PbPS3   -337 ± 90 kJ/mol

---

3 GeBr4 + 4 Sc = 3 Ge + 4 ScBr3   -432 ± 9 kcal/mol
2 BI3 + 3 Ni = 2 B + 3 NiI2   -51 ± 5 kcal/mol
NiF2 + Pb = Ni + PbF2   -3 ± 1.8 kcal/mol

---

## GeBr2 polymorphs (±0.5 kcal/mol)

1) C2/c, 88.1 Å³ per formula unit, energy above the lowest 0.6 kcal/mol
   Ge: 3 Br at 2.54–2.71 Å
   Br: 1 Ge at 2.54 Å
   Br: 2 Ge at 2.58–2.71 Å
2) P4_2/mnm, 89.2 Å³ per formula unit, energy above the lowest 3.8 kcal/mol
   Ge: 6 Br at 2.78 Å
   Br: 3 Ge at 2.78 Å
3) P2_1/c, 87.4 Å³ per formula unit, energy above the lowest 0.0 kcal/mol
   Ge: 3 Br at 2.51–2.71 Å
   Ge: 3 Br at 2.48–2.65 Å
   Br: 1 Ge at 2.48 Å
   Br: 2 Ge at 2.59–2.71 Å
   Br: 1 Ge at 2.51 Å
   Br: 2 Ge at 2.55–2.65 Å